Relaxed crystal structures (calculated, from a machine-learned potential, ±0.05 eV per atom)

Cd2As3I
Space group C2/c (No. 15), 24 atoms in the conventional cell
Cell: a = 8.418 Å, b = 9.566 Å, c = 7.929 Å, β = 100.69 °
Cd ×8; neighbours 3 As at 2.63–2.71 Å, 2 I at 2.96–3.44 Å
As ×8; neighbours 2 As at 2.42–2.44 Å, 2 Cd at 2.64–2.71 Å
As ×4; neighbours 2 As at 2.44 Å, 2 Cd at 2.63 Å
I ×4; neighbours 4 Cd at 2.96–3.44 Å
Volume 156.9 Å³ per formula unit, formation energy -1.67 eV per formula unit

---

Cd4InAsTe4
Space group I4/mmm (No. 139), 20 atoms in the conventional cell
Cell: a = 4.183 Å, c = 29.912 Å
Cd ×4; neighbours 1 As at 2.78 Å, 5 Te at 2.97–3.16 Å
Cd ×4; neighbours 6 Te at 2.95–3.04 Å
In ×2; neighbours 4 As at 2.96 Å, 2 Te at 3.02 Å
Te ×4; neighbours 6 Cd at 2.95–3.16 Å
Te ×4; neighbours 5 Cd at 2.97–3.04 Å, 1 In at 3.02 Å
As ×2; neighbours 2 Cd at 2.78 Å, 4 In at 2.96 Å
Volume 261.8 Å³ per formula unit, formation energy -3.10 eV per formula unit

---

K4CdAs2
Space group R-3m (No. 166), 21 atoms in the conventional cell
Cell: a = 5.737 Å, c = 27.665 Å
K ×6; neighbours 4 As at 3.27–3.46 Å, 6 K at 3.79–4.02 Å
K ×6; neighbours 3 As at 3.42 Å, 3 Cd at 3.69 Å, 6 K at 3.79–4.63 Å
Cd ×3; neighbours 2 As at 2.48 Å, 6 K at 3.69 Å
As ×6; neighbours 1 Cd at 2.48 Å, 7 K at 3.27–3.46 Å
Volume 262.9 Å³ per formula unit, formation energy -3.39 eV per formula unit

---

KCdAs
Space group P4/nmm (No. 129), 6 atoms in the conventional cell
Cell: a = 4.525 Å, c = 7.832 Å
K ×2; neighbours 5 As at 3.39–3.46 Å, 4 Cd at 3.56 Å, 8 K at 3.96–4.52 Å
Cd ×2; neighbours 4 As at 2.79 Å, 4 Cd at 3.20 Å, 4 K at 3.56 Å
As ×2; neighbours 4 Cd at 2.79 Å, 5 K at 3.39–3.46 Å
Volume 80.2 Å³ per formula unit, formation energy -1.53 eV per formula unit

---

K2CdAs2
Space group C2/m (No. 12), 10 atoms in the conventional cell
Cell: a = 22.125 Å, b = 4.295 Å, c = 3.311 Å, β = 98.39 °
K ×4; neighbours 4 As at 3.23 Å, 8 K at 3.31–4.83 Å, 2 Cd at 3.84–3.86 Å
Cd ×2; neighbours 4 As at 2.75 Å, 2 Cd at 3.31 Å, 4 K at 3.84–3.86 Å
As ×4; neighbours 2 Cd at 2.75 Å, 4 K at 3.23 Å
Volume 155.6 Å³ per formula unit, formation energy -0.12 eV per formula unit

---

LaCd3As3
Space group Pm (No. 6), 14 atoms in the conventional cell
Cell: a = 4.402 Å, b = 21.351 Å, c = 4.408 Å, β = 119.95 °
La ×2; neighbours 6 As at 3.05 Å, 6 Cd at 3.71–3.74 Å, 6 La at 4.40 Å
Cd ×2; neighbours 4 As at 2.65–2.75 Å, 1 Cd at 3.39 Å, 3 La at 3.72–3.73 Å
Cd ×2; neighbours 4 As at 2.65–2.75 Å, 1 Cd at 3.39 Å, 3 La at 3.71–3.74 Å
Cd ×1; neighbours 3 As at 2.53–2.57 Å, 2 Cd at 3.39 Å
Cd ×1; neighbours 3 As at 2.53–2.57 Å, 2 Cd at 3.39 Å
As ×2; neighbours 3 Cd at 2.72–2.75 Å, 3 La at 3.05 Å
As ×2; neighbours 3 Cd at 2.72–2.75 Å, 3 La at 3.06 Å
As ×1; neighbours 5 Cd at 2.53–2.65 Å
As ×1; neighbours 5 Cd at 2.53–2.65 Å
Volume 179.5 Å³ per formula unit, formation energy -4.36 eV per formula unit

---

LiCdAs
Space group F-43m (No. 216), 12 atoms in the conventional cell
Cell: a = 6.010 Å
Li ×4; neighbours 4 As at 2.60 Å, 4 Cd at 2.60 Å
Cd ×4; neighbours 4 Li at 2.60 Å, 6 As at 3.00 Å
As ×4; neighbours 4 Li at 2.60 Å, 6 Cd at 3.00 Å
Volume 54.3 Å³ per formula unit, formation energy -0.74 eV per formula unit

---

NaCd4As3
Space group R-3m (No. 166), 24 atoms in the conventional cell
Cell: a = 4.438 Å, c = 33.452 Å
Na ×3; neighbours 6 As at 3.12 Å, 6 Cd at 3.51 Å
Cd ×6; neighbours 4 As at 2.64–3.18 Å, 3 Cd at 3.27 Å, 3 Na at 3.51 Å
Cd ×6; neighbours 4 As at 2.65–2.81 Å, 6 Cd at 3.27–3.44 Å
As ×6; neighbours 4 Cd at 2.64–2.65 Å, 3 Na at 3.12 Å
As ×3; neighbours 8 Cd at 2.81–3.18 Å
Volume 190.2 Å³ per formula unit, formation energy -2.15 eV per formula unit